# Relaxed crystal structures (calculated, from a machine-learned potential, ±1.2 kcal/mol per atom)

### PbAsO4
Space group P2/c (No. 13), 12 atoms in the conventional cell
Cell: a = 4.920 Å, b = 5.850 Å, c = 5.945 Å, β = 94.13 °
As ×2 at 0.0000 0.2563 0.2500; neighbours 4 O at 1.67–1.72 Å
Pb ×2 at 0.5000 0.7270 0.2500; neighbours 8 O at 2.43–2.81 Å
O ×4 at 0.1728 0.0873 0.0706; neighbours 1 As at 1.72 Å, 2 Pb at 2.80 Å
O ×4 at 0.2432 0.4094 0.3920; neighbours 1 As at 1.67 Å, 2 Pb at 2.43–2.52 Å
Volume 85.3 Å³ per formula unit, formation energy -157 kcal/mol

### Ba6YRe3O18
Space group C2/m (No. 12), 112 atoms in the conventional cell
Cell: a = 10.021 Å, b = 17.354 Å, c = 9.875 Å, β = 109.78 °
Ba ×8 at 0.7023 0.3389 0.6237; neighbours 12 O at 2.80–2.99 Å
Ba ×4 at 0.2185 0.5000 0.6249; neighbours 12 O at 2.80–2.97 Å
Ba ×8 at 0.8701 0.3327 0.1076; neighbours 12 O at 2.83–2.96 Å
Ba ×4 at 0.3693 0.5000 0.1121; neighbours 12 O at 2.85–2.99 Å
Y ×4 at 0.0000 0.6669 0.5000; neighbours 6 O at 2.20 Å
Re ×4 at 0.0789 0.5000 0.2304; neighbours 6 O at 1.82–1.99 Å
Re ×8 at 0.0758 0.1653 0.2298; neighbours 6 O at 1.81–1.99 Å
O ×8 at 0.1202 0.5785 0.1297; neighbours 1 Re at 1.82 Å, 4 Ba at 2.83–2.90 Å
O ×8 at 0.1250 0.2464 0.1378; neighbours 1 Re at 1.83 Å, 4 Ba at 2.86–2.92 Å
O ×8 at 0.6222 0.4106 0.1272; neighbours 1 Re at 1.82 Å, 4 Ba at 2.85–2.93 Å
O ×4 at 0.8869 0.5000 0.1354; neighbours 1 Re at 1.83 Å, 4 Ba at 2.88–2.92 Å
O ×8 at 0.8871 0.1685 0.1294; neighbours 1 Re at 1.81 Å, 4 Ba at 2.83–2.93 Å
O ×8 at 0.9596 0.5774 0.6394; neighbours 1 Re at 1.99 Å, 1 Y at 2.20 Å, 4 Ba at 2.92–2.97 Å
O ×8 at 0.9556 0.2446 0.6380; neighbours 1 Re at 1.99 Å, 1 Y at 2.20 Å, 4 Ba at 2.91–2.98 Å
O ×8 at 0.9521 0.9052 0.6421; neighbours 1 Re at 1.85 Å, 4 Ba at 2.80–2.98 Å
O ×4 at 0.7377 0.5000 0.6401; neighbours 1 Re at 1.85 Å, 4 Ba at 2.80–2.99 Å
O ×8 at 0.2241 0.6670 0.6394; neighbours 1 Re at 1.98 Å, 1 Y at 2.20 Å, 4 Ba at 2.90–2.99 Å
Volume 404.0 Å³ per formula unit, formation energy -1747 kcal/mol

### CuCrZrSe4
Space group Imma (No. 74), 28 atoms in the conventional cell
Cell: a = 7.546 Å, b = 7.550 Å, c = 10.589 Å
Zr ×4 at 0.7500 0.2500 0.2500; neighbours 6 Se at 2.67 Å
Cr ×4 at 0.0000 0.0000 0.0000; neighbours 6 Se at 2.56 Å
Cu ×4 at 0.5000 0.2500 0.8813; neighbours 4 Se at 2.39 Å
Se ×8 at 0.5000 0.9993 0.7418; neighbours 1 Cu at 2.40 Å, 1 Cr at 2.56 Å, 2 Zr at 2.67 Å
Se ×8 at 0.2288 0.2500 0.9985; neighbours 1 Cu at 2.39 Å, 2 Cr at 2.56 Å, 1 Zr at 2.67 Å
Volume 150.8 Å³ per formula unit, formation energy -159 kcal/mol

### MgNi4CeH4
Space group F-43m (No. 216), 40 atoms in the conventional cell
Cell: a = 7.503 Å
Ce ×4 at 0.7500 0.2500 0.7500; neighbours 4 H at 2.14 Å
Mg ×4 at 0.5000 0.5000 0.5000
Ni ×16 at 0.6319 0.1319 0.3681; neighbours 3 H at 1.70 Å
H ×16 at 0.9146 0.9146 0.0854; neighbours 3 Ni at 1.70 Å, 1 Ce at 2.14 Å
Volume 105.6 Å³ per formula unit, formation energy -35 kcal/mol